Crystal structures (calculated, ±5 kJ/mol per atom)

### Ca5Hf2N6
Space group C2/c (No. 15), 52 atoms in the conventional cell
Cell: a = 10.965 Å, b = 6.045 Å, c = 14.433 Å, β = 93.12 °
Ca ×4 at 0.0000 0.4013 0.7500; neighbours 4 N at 2.39–2.43 Å
Ca ×8 at 0.6034 0.2363 0.0370; neighbours 4 N at 2.39–2.73 Å
Ca ×8 at 0.6467 0.4361 0.7170; neighbours 5 N at 2.41–2.83 Å
Hf ×8 at 0.7960 0.1541 0.5872; neighbours 4 N at 2.02–2.10 Å
N ×8 at 0.6752 0.0427 0.6786; neighbours 1 Hf at 2.03 Å, 4 Ca at 2.39–2.73 Å
N ×8 at 0.7538 0.4782 0.5438; neighbours 2 Hf at 2.10 Å, 3 Ca at 2.39–2.83 Å
N ×8 at 0.9675 0.0981 0.6407; neighbours 1 Hf at 2.02 Å, 4 Ca at 2.39–2.65 Å
Volume 238.8 Å³ per formula unit, formation energy -1406 kJ/mol

### Tb2ZnSb3
Space group P4/mmm (No. 123), 6 atoms in the conventional cell
Cell: a = 3.212 Å, c = 17.275 Å
Tb ×2 at 0.0000 0.0000 0.1750; neighbours 2 Sb at 3.02–3.05 Å, 8 Tb at 3.21–4.54 Å
Zn ×1 at 0.0000 0.0000 0.5000; neighbours 2 Sb at 2.56 Å
Sb ×2 at 0.0000 0.0000 0.6481; neighbours 1 Zn at 2.56 Å, 1 Tb at 3.05 Å, 4 Sb at 3.21 Å
Sb ×1 at 0.0000 0.0000 0.0000; neighbours 2 Tb at 3.02 Å, 4 Sb at 3.21 Å
Volume 178.3 Å³ per formula unit, formation energy 99 kJ/mol